Relaxed crystal structure (computed, machine-learned potential, ±6 kJ/mol per atom)

### AcAg
Space group Pm-3m (No. 221), 2 atoms in the conventional cell
Cell: a = 3.908 Å
Ac ×1 at 0.0000 0.0000 0.0000
Ag ×1 at 0.5000 0.5000 0.5000
Volume 59.7 Å³ per formula unit, formation energy -41 kJ/mol
Same arrangement of atoms: LuAs, VN, PuAs, LaIn